## Polymorphs of Mg6ZnAl (calculated, from a machine-learned potential, ±1.2 kcal/mol)

1) Amm2, 164.8 Å³ per formula unit, relative energy 0.3 kcal/mol; a = 5.032 Å, b = 6.145 Å, c = 10.662 Å
   Mg (0.500, 0.256, 0.089): 8 Mg at 3.00–3.14 Å, 2 Zn at 3.03 Å, 2 Al at 3.03–3.12 Å
   Mg (0.500, 0.000, 0.335): 10 Mg at 3.06–3.10 Å, 2 Al at 3.07 Å
   Mg (0.000, 0.746, 0.412): 8 Mg at 3.03–3.14 Å, 2 Al at 3.05 Å, 2 Zn at 3.07–3.09 Å
   Mg (0.000, 0.000, 0.166): 10 Mg at 3.06–3.10 Å, 2 Zn at 3.07 Å
   Al (0.500, 0.500, 0.336): 10 Mg at 3.03–3.12 Å
   Zn (0.000, 0.500, 0.162): 10 Mg at 3.03–3.09 Å
2) Amm2, 164.5 Å³ per formula unit, relative energy 0.0 kcal/mol; a = 4.956 Å, b = 6.282 Å, c = 10.565 Å
   Mg (0.500, 0.750, 0.085): 2 Zn at 3.05–3.09 Å, 8 Mg at 3.06–3.14 Å, 2 Al at 3.07 Å
   Mg (0.000, 0.748, 0.913): 8 Mg at 3.01–3.17 Å, 2 Zn at 3.05 Å, 2 Al at 3.06 Å
   Mg (0.000, 0.500, 0.168): 10 Mg at 3.03–3.14 Å, 2 Al at 3.03 Å
   Mg (0.000, 0.500, 0.669): 10 Mg at 3.01–3.14 Å, 2 Zn at 3.02 Å
   Al (0.500, 0.500, 0.334): 10 Mg at 3.03–3.08 Å
   Zn (0.500, 0.500, 0.833): 10 Mg at 3.02–3.09 Å